# Crystal structures (computed, from a machine-learned potential, ±5 kJ/mol per atom)

### Mn5Si2
Space group P4_12_12 (No. 92), 56 atoms in the conventional cell
Cell: a = 8.837 Å, c = 8.614 Å
Mn ×4 at 0.3618 0.3618 0.0000
Mn ×4 at 0.0462 0.0462 0.0000
Mn ×8 at 0.2237 0.8281 0.9040
Mn ×8 at 0.9542 0.8700 0.7867
Mn ×8 at 0.3154 0.0776 0.1701
Mn ×8 at 0.8979 0.5093 0.0743
Si ×8 at 0.1958 0.6156 0.3512
Si ×8 at 0.9683 0.7658 0.0469
Volume 84.1 Å³ per formula unit, formation energy −159 kJ/mol

### YW3B4
Space group Pmm2 (No. 25), 8 atoms in the conventional cell
Cell: a = 3.099 Å, b = 3.221 Å, c = 9.314 Å
Y ×1 at 0.0000 0.0000 0.1516
B ×1 at 0.0000 0.0000 0.4584
B ×1 at 0.0000 0.5000 0.9206
B ×1 at 0.5000 0.5000 0.0085
B ×1 at 0.5000 0.0000 0.5739
W ×1 at 0.0000 0.5000 0.6523
W ×1 at 0.5000 0.5000 0.3960
W ×1 at 0.5000 0.0000 0.8387
Volume 92.9 Å³ per formula unit, formation energy −288 kJ/mol

### BaCaCeZrO6
Space group F-43m (No. 216), 40 atoms in the conventional cell
Cell: a = 8.532 Å
Ba ×4 at 0.7500 0.2500 0.7500
Ca ×4 at 0.7500 0.2500 0.2500
Ce ×4 at 0.5000 0.0000 0.5000
Zr ×4 at 0.5000 0.5000 0.5000
O ×24 at 0.2428 0.0000 0.5000
Volume 155.3 Å³ per formula unit, formation energy −3302 kJ/mol


# Crystal structure (±0.03 eV/atom)

K2CuMoI6
Space group Fm-3m (No. 225), 40 atoms in the conventional cell
Cell: a = 11.228 Å
K ×8 at 0.2500 0.7500 0.2500; neighbours 12 I at 3.97 Å
Cu ×4 at 0.5000 0.5000 0.0000; neighbours 6 I at 2.83 Å
Mo ×4 at 0.5000 0.0000 0.0000; neighbours 6 I at 2.79 Å
I ×24 at 0.5000 0.0000 0.2482; neighbours 1 Mo at 2.79 Å, 1 Cu at 2.83 Å, 4 K at 3.97 Å
Volume 353.9 Å³ per formula unit, formation energy −0.731 eV/atom